Crystal structure (computed, ±5 kJ/mol per atom)

Na4Mo6H40N2TeO40
Space group P-1 (No. 2), 93 atoms in the conventional cell
Cell: a = 10.608 Å, b = 10.654 Å, c = 10.829 Å, α = 118.17 °, β = 96.29 °, γ = 113.82 °
Na ×2 at 0.1302 0.6303 0.4634; neighbours 6 O at 2.31–2.51 Å
Na ×2 at 0.7151 0.7441 0.3508; neighbours 6 O at 2.27–2.90 Å
Te ×1 at 0.0000 0.0000 0.0000; neighbours 6 O at 1.92 Å
Mo ×2 at 0.6602 0.9081 0.8650; neighbours 6 O at 1.71–2.29 Å
Mo ×2 at 0.2767 0.3856 0.1779; neighbours 6 O at 1.72–2.29 Å
Mo ×2 at 0.9368 0.2899 0.0426; neighbours 6 O at 1.72–2.27 Å
H ×2 at 0.5347 0.2237 0.9557; neighbours 1 N at 1.03 Å
H ×2 at 0.5129 0.2117 0.7902; neighbours 1 N at 1.03 Å
H ×2 at 0.4209 0.6079 0.0440; neighbours 1 N at 1.02 Å
H ×2 at 0.6817 0.3056 0.9145; neighbours 1 N at 1.03 Å
H ×2 at 0.0498 0.3067 0.3556; neighbours 1 O at 0.97 Å
H ×2 at 0.1655 0.4076 0.5137; neighbours 1 O at 0.97 Å
H ×2 at 0.3950 0.8747 0.7183; neighbours 1 O at 0.97 Å
H ×2 at 0.2809 0.8463 0.7953; neighbours 1 O at 0.98 Å
H ×2 at 0.1421 0.8890 0.4081; neighbours 1 O at 0.98 Å
H ×2 at 0.1848 0.7754 0.2971; neighbours 1 O at 0.97 Å
H ×2 at 0.8919 0.9768 0.6855; neighbours 1 O at 0.98 Å
H ×2 at 0.0098 0.9900 0.6165; neighbours 1 O at 0.97 Å
H ×2 at 0.2364 0.9881 0.7006; neighbours 1 O at 0.97 Å
H ×2 at 0.1998 0.0986 0.8228; neighbours 1 O at 0.98 Å
H ×2 at 0.5150 0.2001 0.5602; neighbours 1 O at 0.96 Å
H ×2 at 0.3759 0.0328 0.5119; neighbours 1 O at 0.98 Å
H ×2 at 0.3479 0.3743 0.4580; neighbours 1 O at 0.98 Å
H ×2 at 0.4405 0.5295 0.6216; neighbours 1 O at 0.97 Å
H ×2 at 0.1590 0.3679 0.8764; neighbours 1 O at 0.97 Å
H ×2 at 0.1340 0.4345 0.7835; neighbours 1 O at 0.97 Å
N ×2 at 0.5758 0.2817 0.9034; neighbours 4 H at 1.02 Å
O ×2 at 0.6539 0.7017 0.7269; neighbours 2 Mo at 1.94–1.96 Å
O ×2 at 0.7593 0.1332 0.0399; neighbours 2 Mo at 1.92 Å
O ×2 at 0.5868 0.9272 0.7297; neighbours 1 Mo at 1.72 Å
O ×2 at 0.5173 0.8291 0.9171; neighbours 1 Mo at 1.71 Å
O ×2 at 0.1890 0.1180 0.9927; neighbours 1 Te at 1.92 Å, 2 Mo at 2.25–2.29 Å
O ×2 at 0.8933 0.0326 0.8731; neighbours 1 Te at 1.93 Å, 2 Mo at 2.25 Å
O ×2 at 0.0483 0.2156 0.1628; neighbours 1 Te at 1.92 Å, 2 Mo at 2.26–2.29 Å
O ×2 at 0.1301 0.3620 0.0319; neighbours 2 Mo at 1.92–1.94 Å
O ×2 at 0.2983 0.5543 0.3395; neighbours 1 Mo at 1.72 Å, 1 Na at 2.51 Å
O ×2 at 0.4235 0.4615 0.1282; neighbours 1 Mo at 1.72 Å, 1 Na at 2.90 Å
O ×2 at 0.8553 0.3017 0.9050; neighbours 1 Mo at 1.72 Å
O ×2 at 0.9719 0.4591 0.2123; neighbours 1 Mo at 1.72 Å, 1 Na at 2.32 Å
O ×2 at 0.0701 0.3841 0.4613; neighbours 2 H at 0.97 Å, 2 Na at 2.33–2.42 Å
O ×2 at 0.2937 0.8473 0.7078; neighbours 2 H at 0.97 Å, 1 Na at 2.31 Å
O ×2 at 0.8019 0.1658 0.5970; neighbours 2 H at 0.97 Å, 1 Na at 2.42 Å
O ×2 at 0.0926 0.0366 0.4062; neighbours 2 H at 0.97 Å, 1 Na at 2.39 Å
O ×2 at 0.2090 0.0715 0.7257; neighbours 2 H at 0.97 Å, 1 Na at 2.37 Å
O ×2 at 0.5547 0.8514 0.4043; neighbours 2 H at 0.96 Å, 1 Na at 2.39 Å
O ×2 at 0.3476 0.4234 0.5603; neighbours 2 H at 0.97 Å, 1 Na at 2.31 Å
O ×2 at 0.8074 0.6072 0.1938; neighbours 2 H at 0.97 Å, 1 Na at 2.27 Å
Volume 916.0 Å³ per formula unit, formation energy −12373 kJ/mol